## Relaxed crystal structures (calculated, ±1.2 kcal/mol per atom)

Er2OsCd
Space group Fm-3m (No. 225), 16 atoms in the conventional cell
Cell: a = 6.961 Å
Er ×8 at 0.2500 0.2500 0.7500; neighbours 4 Os at 3.01 Å, 4 Cd at 3.01 Å, 6 Er at 3.48 Å
Cd ×4 at 0.0000 0.0000 0.0000; neighbours 8 Er at 3.01 Å, 6 Os at 3.48 Å
Os ×4 at 0.0000 0.0000 0.5000; neighbours 8 Er at 3.01 Å, 6 Cd at 3.48 Å
Volume 84.3 Å³ per formula unit, formation energy -24 kcal/mol

ZnN4S2O8
Space group P-1 (No. 2), 15 atoms in the conventional cell
Cell: a = 4.863 Å, b = 6.804 Å, c = 6.977 Å, α = 90.51 °, β = 91.47 °, γ = 95.98 °
Zn ×1 at 0.0000 0.0000 0.0000; neighbours 4 O at 2.01 Å, 2 N at 2.33 Å
S ×2 at 0.5276 0.2404 0.8085; neighbours 4 O at 1.46–1.48 Å
N ×2 at 0.0548 0.8003 0.7327; neighbours 1 N at 1.10 Å, 1 Zn at 2.33 Å
N ×2 at 0.0759 0.6988 0.6124; neighbours 1 N at 1.10 Å
O ×2 at 0.3600 0.1703 0.9691; neighbours 1 S at 1.46 Å, 1 Zn at 2.01 Å
O ×2 at 0.8110 0.1930 0.8370; neighbours 1 S at 1.46 Å, 1 Zn at 2.02 Å
O ×2 at 0.5186 0.4543 0.7743; neighbours 1 S at 1.48 Å
O ×2 at 0.4065 0.1711 0.6203; neighbours 1 S at 1.48 Å
Volume 229.5 Å³ per formula unit, formation energy -298 kcal/mol

Cs2PdP2
Space group Cmcm (No. 63), 20 atoms in the conventional cell
Cell: a = 6.756 Å, b = 14.755 Å, c = 6.118 Å
Cs ×4 at 0.5000 0.2124 0.2500; neighbours 2 Pd at 3.49 Å, 6 P at 3.57–3.63 Å, 9 Cs at 3.87–5.49 Å
Cs ×4 at 0.0000 0.0847 0.2500; neighbours 6 P at 3.59–3.83 Å, 7 Cs at 3.87–5.49 Å, 4 Pd at 3.91 Å
P ×8 at 0.8396 0.3979 0.2500; neighbours 1 P at 2.17 Å, 2 Pd at 2.40 Å, 6 Cs at 3.57–3.83 Å
Pd ×4 at 0.0000 0.5000 0.0000; neighbours 4 P at 2.40 Å, 2 Pd at 3.06 Å, 6 Cs at 3.49–3.91 Å
Volume 152.5 Å³ per formula unit, formation energy -71 kcal/mol

RbMg6Sb
Space group Amm2 (No. 38), 16 atoms in the conventional cell
Cell: a = 5.069 Å, b = 6.155 Å, c = 16.984 Å
Rb ×2 at 0.0000 0.0000 0.2038; neighbours 2 Sb at 3.77 Å, 8 Mg at 3.94–4.09 Å, 2 Rb at 5.07 Å
Mg ×4 at 0.0000 0.7473 0.4267; neighbours 1 Sb at 2.97 Å, 8 Mg at 3.03–3.28 Å, 1 Rb at 4.09 Å
Mg ×4 at 0.5000 0.2414 0.0494; neighbours 6 Mg at 2.97–3.28 Å, 2 Sb at 3.03 Å, 2 Rb at 3.94 Å
Mg ×2 at 0.5000 0.0000 0.3817; neighbours 8 Mg at 3.07–3.26 Å, 2 Rb at 3.94 Å
Mg ×2 at 0.5000 0.5000 0.3871; neighbours 8 Mg at 3.03–3.13 Å
Sb ×2 at 0.0000 0.5000 0.0754; neighbours 6 Mg at 2.97–3.03 Å, 2 Rb at 3.77 Å
Volume 265.0 Å³ per formula unit, formation energy 5 kcal/mol